## Relaxed crystal structures (calculated, from a machine-learned potential, ±0.03 eV per atom)

Ti4P8S29
Space group Cc (No. 9), 164 atoms in the conventional cell
Cell: a = 19.681 Å, b = 16.887 Å, c = 12.570 Å, β = 98.71 °
Ti ×4 at 0.5921 0.1564 0.0782; neighbours 6 S at 2.38–2.51 Å
Ti ×4 at 0.8457 0.9543 0.1507; neighbours 6 S at 2.38–2.51 Å
Ti ×4 at 0.1437 0.9768 0.3480; neighbours 6 S at 2.39–2.50 Å
Ti ×4 at 0.4164 0.1438 0.4339; neighbours 6 S at 2.38–2.50 Å
P ×4 at 0.7848 0.7992 0.0558; neighbours 4 S at 1.99–2.12 Å
P ×4 at 0.7276 0.0679 0.1334; neighbours 4 S at 2.02 Å
P ×4 at 0.4899 0.7808 0.1378; neighbours 4 S at 1.98–2.25 Å
P ×4 at 0.4961 0.4818 0.2363; neighbours 4 S at 2.02–2.04 Å
P ×4 at 0.4930 0.1558 0.2402; neighbours 4 S at 2.03 Å
P ×4 at 0.5569 0.7753 0.3547; neighbours 4 S at 1.98–2.25 Å
P ×4 at 0.2708 0.0790 0.4070; neighbours 4 S at 2.03 Å
P ×4 at 0.2015 0.8187 0.4340; neighbours 4 S at 1.99–2.11 Å
S ×4 at 0.7690 0.0190 0.0100; neighbours 1 P at 2.03 Å, 1 Ti at 2.41 Å
S ×4 at 0.4569 0.7228 0.0033; neighbours 1 P at 1.98 Å, 1 Ti at 2.50 Å
S ×4 at 0.3666 0.3532 0.0129; neighbours 1 P at 1.99 Å, 1 Ti at 2.51 Å
S ×4 at 0.9373 0.0399 0.1145; neighbours 1 P at 2.03 Å, 1 Ti at 2.41 Å
S ×4 at 0.7135 0.1858 0.1108; neighbours 1 P at 2.02 Å, 1 Ti at 2.41 Å
S ×4 at 0.2872 0.1746 0.0573; neighbours 2 P at 2.10 Å
S ×4 at 0.6304 0.0271 0.1356; neighbours 1 P at 2.04 Å, 1 Ti at 2.38 Å
S ×4 at 0.4803 0.1022 0.0942; neighbours 1 P at 2.03 Å, 1 Ti at 2.42 Å
S ×4 at 0.4708 0.8960 0.1182; neighbours 1 P at 1.99 Å, 1 Ti at 2.49 Å
S ×4 at 0.7666 0.8474 0.1937; neighbours 1 P at 2.00 Å, 1 Ti at 2.50 Å
S ×4 at 0.0776 0.9306 0.1831; neighbours 1 P at 2.02 Å, 1 Ti at 2.40 Å
S ×4 at 0.5896 0.7436 0.2080; neighbours 2 P at 2.11 Å
S ×4 at 0.7926 0.0377 0.2683; neighbours 1 P at 2.03 Å, 1 Ti at 2.39 Å
S ×4 at 0.5732 0.2309 0.2340; neighbours 1 P at 2.04 Å, 1 Ti at 2.40 Å
S ×4 at 0.4030 0.2077 0.2617; neighbours 1 P at 2.03 Å, 1 Ti at 2.40 Å
S ×4 at 0.2086 0.0706 0.2619; neighbours 1 P at 2.04 Å, 1 Ti at 2.39 Å
S ×4 at 0.4483 0.7425 0.2865; neighbours 1 S at 1.93 Å, 2 P at 2.25 Å
S ×4 at 0.4303 0.4041 0.2905; neighbours 1 P at 2.03 Å, 1 Ti at 2.38 Å
S ×4 at 0.2223 0.8707 0.3003; neighbours 1 P at 1.99 Å, 1 Ti at 2.50 Å
S ×4 at 0.3837 0.8195 0.3242; neighbours 1 S at 1.93 Å
S ×4 at 0.5661 0.8900 0.3887; neighbours 1 P at 1.99 Å, 1 Ti at 2.49 Å
S ×4 at 0.5166 0.0877 0.3744; neighbours 1 P at 2.04 Å, 1 Ti at 2.41 Å
S ×4 at 0.3604 0.0192 0.4031; neighbours 1 P at 2.04 Å, 1 Ti at 2.38 Å
S ×4 at 0.6976 0.1943 0.4340; neighbours 2 P at 2.10–2.12 Å
S ×4 at 0.3019 0.1909 0.4474; neighbours 1 P at 2.03 Å, 1 Ti at 2.42 Å
S ×4 at 0.5405 0.5479 0.3642; neighbours 1 P at 2.04 Å, 1 Ti at 2.39 Å
S ×4 at 0.6169 0.3700 0.4727; neighbours 1 P at 2.00 Å, 1 Ti at 2.50 Å
S ×4 at 0.5882 0.7117 0.4854; neighbours 1 P at 1.98 Å, 1 Ti at 2.51 Å
S ×4 at 0.2136 0.0278 0.5099; neighbours 1 P at 2.03 Å, 1 Ti at 2.44 Å
Volume 1032.3 Å³ per formula unit, formation energy -22.95 eV per formula unit

---

MgMoW2Te4S2
Space group P1 (No. 1), 10 atoms in the conventional cell
Cell: a = 3.382 Å, b = 3.382 Å, c = 33.613 Å, α = 90.06 °, β = 92.13 °, γ = 120.00 °
Mg ×1 at 0.5653 0.7800 0.2484; neighbours 1 S at 2.70 Å, 1 Te at 3.10 Å
Te ×1 at 0.4650 0.7235 0.0459; neighbours 3 Mo at 2.69 Å
Te ×1 at 0.3663 0.1805 0.5130; neighbours 3 W at 2.70 Å
Te ×1 at 0.5202 0.7522 0.1562; neighbours 3 Mo at 2.69 Å, 1 Mg at 3.10 Å
Te ×1 at 0.4215 0.2092 0.6236; neighbours 3 W at 2.69 Å
Mo ×1 at 0.8259 0.4045 0.1011; neighbours 6 Te at 2.69 Å, 6 Mo at 3.38 Å
W ×1 at 0.7273 0.8615 0.5683; neighbours 6 Te at 2.69 Å, 6 W at 3.38 Å
W ×1 at 0.2965 0.1448 0.3730; neighbours 6 S at 2.45 Å
S ×1 at 0.6520 0.8230 0.4173; neighbours 3 W at 2.45 Å
S ×1 at 0.6077 0.8000 0.3288; neighbours 3 W at 2.45 Å, 1 Mg at 2.70 Å
Volume 332.7 Å³ per formula unit, formation energy -2.97 eV per formula unit

---

Mg14CdCrO16
Space group Pmmm (No. 47), 32 atoms in the conventional cell
Cell: a = 4.235 Å, b = 8.443 Å, c = 8.552 Å
Mg ×1 at 0.0000 0.0000 0.0000; neighbours 6 O at 2.02–2.12 Å
Mg ×1 at 0.0000 0.5000 0.0000; neighbours 6 O at 2.02–2.12 Å
Mg ×2 at 0.5000 0.7542 0.5000; neighbours 6 O at 2.08–2.15 Å
Mg ×2 at 0.5000 0.7504 0.0000; neighbours 6 O at 2.11–2.15 Å
Mg ×2 at 0.5000 0.0000 0.2463; neighbours 6 O at 2.11–2.17 Å
Mg ×2 at 0.5000 0.5000 0.2443; neighbours 6 O at 2.09–2.19 Å
Mg ×4 at 0.0000 0.7528 0.2451; neighbours 6 O at 2.09–2.18 Å
Cr ×1 at 0.0000 0.0000 0.5000; neighbours 6 O at 2.00–2.26 Å
Cd ×1 at 0.0000 0.5000 0.5000; neighbours 6 O at 2.12–2.26 Å
O ×2 at 0.0000 0.0000 0.2360; neighbours 5 Mg at 2.02–2.12 Å, 1 Cr at 2.26 Å
O ×2 at 0.0000 0.5000 0.2362; neighbours 5 Mg at 2.02–2.14 Å, 1 Cd at 2.26 Å
O ×4 at 0.5000 0.7497 0.2512; neighbours 6 Mg at 2.11–2.15 Å
O ×1 at 0.5000 0.0000 0.5000; neighbours 4 Mg at 2.08–2.17 Å, 2 Cr at 2.12 Å
O ×1 at 0.5000 0.5000 0.5000; neighbours 2 Cd at 2.12 Å, 4 Mg at 2.15–2.19 Å
O ×1 at 0.5000 0.0000 0.0000; neighbours 6 Mg at 2.11 Å
O ×1 at 0.5000 0.5000 0.0000; neighbours 6 Mg at 2.09–2.12 Å
O ×2 at 0.0000 0.7633 0.5000; neighbours 1 Cr at 2.00 Å, 4 Mg at 2.12–2.18 Å, 1 Cd at 2.22 Å
O ×2 at 0.0000 0.7496 0.0000; neighbours 6 Mg at 2.10–2.12 Å
Volume 305.8 Å³ per formula unit, formation energy -92.32 eV per formula unit


## Relaxed crystal structures (±3 kJ/mol per atom)

Li3Sb2P3O12
Space group P2_1/c (No. 14), 80 atoms in the conventional cell
Cell: a = 8.709 Å, b = 8.941 Å, c = 15.264 Å, β = 120.32 °
Li ×4; neighbours 4 O at 1.94–2.03 Å
Li ×4; neighbours 4 O at 1.88–2.02 Å
Li ×4; neighbours 4 O at 1.93–1.98 Å
Sb ×4; neighbours 5 O at 2.02–2.35 Å
Sb ×4; neighbours 4 O at 1.99–2.42 Å
P ×4; neighbours 4 O at 1.51–1.59 Å
P ×4; neighbours 4 O at 1.50–1.57 Å
P ×4; neighbours 4 O at 1.51–1.56 Å
O ×4; neighbours 1 P at 1.53 Å, 1 Li at 1.98 Å, 1 Sb at 2.27 Å
O ×4; neighbours 1 P at 1.54 Å, 1 Sb at 2.01 Å
O ×4; neighbours 1 P at 1.51 Å, 1 Li at 1.98 Å, 1 Sb at 2.42 Å
O ×4; neighbours 1 P at 1.56 Å, 1 Li at 2.03 Å, 1 Sb at 2.12 Å
O ×4; neighbours 1 P at 1.56 Å, 1 Sb at 1.99 Å
O ×4; neighbours 1 P at 1.57 Å, 1 Li at 1.94 Å, 1 Sb at 2.02 Å
O ×4; neighbours 1 P at 1.59 Å, 1 Sb at 2.06 Å
O ×4; neighbours 1 P at 1.56 Å, 1 Li at 1.94 Å, 1 Sb at 2.17 Å
O ×4; neighbours 1 P at 1.52 Å, 2 Li at 1.92–1.97 Å
O ×4; neighbours 1 P at 1.51 Å, 2 Li at 1.95–2.02 Å
O ×4; neighbours 1 P at 1.50 Å, 2 Li at 1.88–1.93 Å
O ×4; neighbours 1 P at 1.51 Å, 1 Li at 1.95 Å, 1 Sb at 2.35 Å
Volume 256.5 Å³ per formula unit, formation energy -4455 kJ/mol

---

Na14Zr8Si11SO48
Space group P1 (No. 1), 246 atoms in the conventional cell
Cell: a = 9.132 Å, b = 15.815 Å, c = 22.128 Å, α = 90.14 °, β = 90.06 °, γ = 90.03 °
Na: neighbours 6 to 8 O at 2.34–3.05 Å
Zr: neighbours 6 O at 1.96–2.36 Å
Si: neighbours 4 O at 1.61–1.64 Å
S: neighbours 4 O at 1.46 Å
O: neighbours 0 to 1 S at 1.46 Å, 1 Zr at 1.96–2.36 Å, 0 to 3 Na at 2.34–3.05 Å, 0 to 1 Si at 1.61–1.64 Å
Volume 1065.2 Å³ per formula unit, formation energy -24039 kJ/mol

---

K2MoC2O8
Space group P2_1/c (No. 14), 52 atoms in the conventional cell
Cell: a = 8.738 Å, b = 12.530 Å, c = 7.482 Å, β = 96.68 °
K ×4; neighbours 9 O at 2.69–3.16 Å
K ×4; neighbours 8 O at 2.66–3.14 Å
Mo ×4; neighbours 6 O at 1.73–2.20 Å
C ×4; neighbours 2 O at 1.23–1.28 Å, 1 C at 1.55 Å
C ×4; neighbours 2 O at 1.23–1.28 Å, 1 C at 1.55 Å
O ×4; neighbours 2 Mo at 1.78–2.13 Å, 1 K at 2.77 Å
O ×4; neighbours 1 C at 1.28 Å, 1 Mo at 2.20 Å, 2 K at 2.78–2.81 Å
O ×4; neighbours 1 C at 1.28 Å, 1 Mo at 2.18 Å, 1 K at 2.69 Å
O ×4; neighbours 1 Mo at 1.74 Å, 3 K at 2.70–3.09 Å
O ×4; neighbours 1 C at 1.23 Å, 3 K at 2.71–2.93 Å
O ×4; neighbours 1 C at 1.23 Å, 2 K at 2.80–2.82 Å
O ×4; neighbours 1 Mo at 1.73 Å, 3 K at 2.66–3.08 Å
O ×4; neighbours 1 O at 1.21 Å, 2 K at 3.14–3.16 Å
Volume 203.4 Å³ per formula unit, formation energy -2144 kJ/mol

---

In2AsTe
Space group R-3m (No. 166), 12 atoms in the conventional cell
Cell: a = 4.138 Å, c = 20.513 Å
In ×6; neighbours 3 As at 2.83 Å, 3 Te at 3.06 Å
Te ×3; neighbours 6 In at 3.06 Å
As ×3; neighbours 6 In at 2.83 Å
Volume 101.4 Å³ per formula unit, formation energy -103 kJ/mol
Same arrangement of atoms: CeThN2, CaMnO2, NdSmO2, Eu2PBr